## Crystal structures (calculated, from a machine-learned potential, ±1.2 kcal/mol per atom)

EuPdAuSi2
Space group I-4m2 (No. 119), 10 atoms in the conventional cell
Cell: a = 4.263 Å, c = 9.990 Å
Eu ×2 at 0.5000 0.5000 0.0000; neighbours 10 Si at 3.24–3.81 Å, 4 Pd at 3.28 Å, 4 Au at 3.28 Å, 4 Eu at 4.26 Å
Si ×4 at 0.0000 0.0000 0.1183; neighbours 1 Si at 2.36 Å, 2 Pd at 2.50 Å, 2 Au at 2.50 Å, 5 Eu at 3.24–3.81 Å
Pd ×2 at 0.5000 0.0000 0.2500; neighbours 4 Si at 2.50 Å, 4 Au at 3.01 Å, 4 Eu at 3.28 Å
Au ×2 at 0.0000 0.5000 0.2500; neighbours 4 Si at 2.50 Å, 4 Pd at 3.01 Å, 4 Eu at 3.28 Å
Volume 90.8 Å³ per formula unit, formation energy -75 kcal/mol

---

Eu2PtAu
Space group Fm-3m (No. 225), 16 atoms in the conventional cell
Cell: a = 7.286 Å
Eu ×8 at 0.7500 0.2500 0.7500; neighbours 4 Pt at 3.16 Å, 4 Au at 3.16 Å, 6 Eu at 3.64 Å
Pt ×4 at 0.0000 0.0000 0.0000; neighbours 8 Eu at 3.16 Å
Au ×4 at 0.5000 0.5000 0.5000; neighbours 8 Eu at 3.16 Å
Volume 96.7 Å³ per formula unit, formation energy -68 kcal/mol

---

Eu2AuSi3
Space group P-6m2 (No. 187), 6 atoms in the conventional cell
Cell: a = 4.155 Å, c = 8.882 Å
Eu ×2 at 0.3333 0.6667 0.7498; neighbours 9 Si at 3.27 Å, 3 Au at 3.27 Å, 8 Eu at 4.16–4.44 Å
Si ×1 at 0.6667 0.3333 0.0000; neighbours 3 Si at 2.40 Å, 6 Eu at 3.27 Å
Si ×1 at 0.0000 0.0000 0.5000; neighbours 3 Au at 2.40 Å, 6 Eu at 3.27 Å
Si ×1 at 0.0000 0.0000 0.0000; neighbours 3 Si at 2.40 Å, 6 Eu at 3.27 Å
Au ×1 at 0.6667 0.3333 0.5000; neighbours 3 Si at 2.40 Å, 6 Eu at 3.27 Å
Volume 132.8 Å³ per formula unit, formation energy -72 kcal/mol

---

YbEuAu4Si4
Space group P4/mmm (No. 123), 10 atoms in the conventional cell
Cell: a = 4.292 Å, c = 10.068 Å
Yb ×1 at 0.5000 0.5000 0.5000; neighbours 8 Si at 3.24 Å, 8 Au at 3.28 Å, 4 Yb at 4.29 Å
Eu ×1 at 0.0000 0.0000 0.0000; neighbours 8 Si at 3.25 Å, 8 Au at 3.34 Å, 4 Eu at 4.29 Å
Si ×2 at 0.5000 0.5000 0.1158; neighbours 1 Si at 2.33 Å, 4 Au at 2.56 Å, 4 Eu at 3.25 Å
Si ×2 at 0.0000 0.0000 0.6137; neighbours 1 Si at 2.29 Å, 4 Au at 2.53 Å, 4 Yb at 3.24 Å
Au ×4 at 0.0000 0.5000 0.2541; neighbours 4 Si at 2.53–2.56 Å, 4 Au at 3.04 Å, 2 Yb at 3.28 Å, 2 Eu at 3.34 Å
Volume 185.5 Å³ per formula unit, formation energy -110 kcal/mol

---

EuAu2Zn
Space group Fm-3m (No. 225), 16 atoms in the conventional cell
Cell: a = 6.945 Å
Eu ×4 at 0.0000 0.0000 0.0000; neighbours 8 Au at 3.01 Å, 6 Zn at 3.47 Å, 12 Eu at 4.91 Å
Zn ×4 at 0.0000 0.0000 0.5000; neighbours 8 Au at 3.01 Å, 6 Eu at 3.47 Å
Au ×8 at 0.2500 0.2500 0.2500; neighbours 4 Zn at 3.01 Å, 4 Eu at 3.01 Å
Volume 83.7 Å³ per formula unit, formation energy -35 kcal/mol

---

EuAuZn
Space group Pnma (No. 62), 12 atoms in the conventional cell
Cell: a = 7.403 Å, b = 4.629 Å, c = 7.851 Å
Eu ×4 at 0.0055 0.2500 0.6976; neighbours 6 Au at 3.14–3.48 Å, 6 Zn at 3.19–3.44 Å, 6 Eu at 3.79–4.63 Å
Zn ×4 at 0.6737 0.2500 0.4208; neighbours 4 Au at 2.70–2.80 Å, 6 Eu at 3.19–3.44 Å
Au ×4 at 0.2958 0.2500 0.4055; neighbours 4 Zn at 2.70–2.80 Å, 6 Eu at 3.14–3.48 Å
Volume 67.3 Å³ per formula unit, formation energy -40 kcal/mol

## Crystal structures (±0.03 eV per atom)

Au3F8
Space group P2_1/c (No. 14), 22 atoms in the conventional cell
Cell: a = 5.197 Å, b = 10.645 Å, c = 7.682 Å, β = 132.18 °
Au ×4 at 0.8613 0.6805 0.5444; neighbours 4 F at 1.90–1.96 Å
Au ×2 at 0.0000 0.0000 0.5000; neighbours 4 F at 2.10–2.15 Å
F ×4 at 0.6598 0.5238 0.3930; neighbours 1 Au at 1.90 Å
F ×4 at 0.8354 0.0985 0.6480; neighbours 2 Au at 1.96–2.10 Å
F ×4 at 0.0532 0.6567 0.1982; neighbours 2 Au at 1.95–2.15 Å
F ×4 at 0.5865 0.7325 0.7538; neighbours 1 Au at 1.90 Å
Volume 157.5 Å³ per formula unit, formation energy -10.32 eV per formula unit

---

AuF5
Space group Pnma (No. 62), 48 atoms in the conventional cell
Cell: a = 9.267 Å, b = 14.932 Å, c = 4.787 Å
Au ×8 at 0.1289 0.6457 0.0693; neighbours 6 F at 1.85–2.01 Å
F ×8 at 0.0236 0.5559 0.2419; neighbours 1 Au at 1.85 Å
F ×8 at 0.2576 0.8508 0.3751; neighbours 1 Au at 1.89 Å
F ×4 at 0.2351 0.7500 0.8995; neighbours 2 Au at 2.01 Å
F ×4 at 0.0207 0.7500 0.2344; neighbours 2 Au at 2.01 Å
F ×8 at 0.0012 0.8538 0.7619; neighbours 1 Au at 1.89 Å
F ×8 at 0.2383 0.9438 0.9055; neighbours 1 Au at 1.85 Å
Volume 82.8 Å³ per formula unit, formation energy -4.20 eV per formula unit

---

AuF3
Space group P6_122 (No. 178), 24 atoms in the conventional cell
Cell: a = 5.078 Å, c = 16.459 Å
Au ×6 at 0.7664 0.5327 0.7500; neighbours 4 F at 1.88–1.99 Å
F ×12 at 0.7680 0.4546 0.1615; neighbours 1 Au at 1.88 Å
F ×6 at 0.1504 0.0000 0.0000; neighbours 2 Au at 1.99 Å
Volume 61.3 Å³ per formula unit, formation energy -3.84 eV per formula unit

---

K2FeAuF6
Space group Fm-3m (No. 225), 40 atoms in the conventional cell
Cell: a = 8.627 Å
K ×8 at 0.2500 0.2500 0.7500; neighbours 12 F at 3.06 Å
Fe ×4 at 0.0000 0.5000 0.0000; neighbours 6 F at 1.92 Å
Au ×4 at 0.0000 0.0000 0.0000; neighbours 6 F at 2.39 Å
F ×24 at 0.0000 0.0000 0.7226; neighbours 1 Fe at 1.92 Å, 1 Au at 2.39 Å, 4 K at 3.06 Å
Volume 160.5 Å³ per formula unit, formation energy -22.73 eV per formula unit